## Relaxed crystal structures (calculated, ±0.05 eV/atom)

EuRh3B2
Space group P6/mmm (No. 191), 6 atoms in the conventional cell
Cell: a = 5.586 Å, c = 2.928 Å
Eu ×1 at 0.0000 0.0000 0.0000; neighbours 2 Eu at 2.93 Å, 12 Rh at 3.15 Å, 6 B at 3.22 Å
B ×2 at 0.3333 0.6667 0.0000; neighbours 6 Rh at 2.18 Å, 3 Eu at 3.22 Å
Rh ×3 at 0.5000 0.0000 0.5000; neighbours 4 B at 2.18 Å, 6 Rh at 2.79–2.93 Å, 4 Eu at 3.15 Å
Volume 79.1 Å³ per formula unit, formation energy -0.583 eV/atom

EuB2S4
Space group P2_1/c (No. 14), 28 atoms in the conventional cell
Cell: a = 6.408 Å, b = 14.042 Å, c = 6.056 Å, β = 110.27 °
Eu ×4 at 0.8122 0.3965 0.2008; neighbours 9 S at 2.92–3.50 Å
B ×4 at 0.2699 0.2730 0.8242; neighbours 4 S at 1.91–1.93 Å
B ×4 at 0.4667 0.4164 0.5727; neighbours 4 S at 1.88–1.96 Å
S ×4 at 0.3707 0.4021 0.8364; neighbours 2 B at 1.91 Å, 2 Eu at 2.92–3.04 Å
S ×4 at 0.0815 0.2613 0.0094; neighbours 2 B at 1.92 Å, 2 Eu at 3.02–3.05 Å
S ×4 at 0.7370 0.4937 0.6465; neighbours 2 B at 1.96 Å, 3 Eu at 3.12–3.50 Å
S ×4 at 0.5323 0.1971 0.9460; neighbours 2 B at 1.88–1.91 Å, 2 Eu at 3.00–3.39 Å
Volume 127.8 Å³ per formula unit, formation energy -1.143 eV/atom